# Crystal structures (computed, ±0.03 eV/atom)

Li2MnSi4O10
Space group P2_1/c (No. 14), 68 atoms in the conventional cell
Cell: a = 7.297 Å, b = 9.827 Å, c = 14.868 Å, β = 116.59 °
Li ×4 at 0.9899 0.8075 0.1031
Li ×4 at 0.5509 0.1411 0.7610
Mn ×4 at 0.7660 0.9097 0.8660
Si ×4 at 0.6145 0.7962 0.6379
Si ×4 at 0.6936 0.5112 0.6469
Si ×4 at 0.1181 0.9563 0.3015
Si ×4 at 0.8012 0.2229 0.0390
O ×4 at 0.1101 0.5224 0.2459
O ×4 at 0.3020 0.5912 0.4363
O ×4 at 0.9885 0.1760 0.0176
O ×4 at 0.1785 0.9204 0.2123
O ×4 at 0.2688 0.3333 0.3866
O ×4 at 0.6318 0.7804 0.7478
O ×4 at 0.2732 0.0695 0.3771
O ×4 at 0.8773 0.3232 0.1350
O ×4 at 0.3756 0.7995 0.5564
O ×4 at 0.5129 0.0106 0.8438
Volume 238.4 Å³ per formula unit, formation energy -2.892 eV/atom

---

Fe4O3F5
Space group P-1 (No. 2), 24 atoms in the conventional cell
Cell: a = 4.673 Å, b = 6.082 Å, c = 9.313 Å, α = 89.91 °, β = 88.94 °, γ = 89.85 °
Fe ×1 at 0.0000 0.0000 0.0000
Fe ×1 at 0.0000 0.5000 0.0000
Fe ×1 at 0.0000 0.0000 0.5000
Fe ×1 at 0.0000 0.5000 0.5000
Fe ×2 at 0.5710 0.7506 0.7509
Fe ×2 at 0.5360 0.2509 0.7290
O ×2 at 0.1799 0.2512 0.0900
O ×2 at 0.2849 0.9982 0.3509
O ×2 at 0.2963 0.5002 0.3498
F ×2 at 0.2112 0.7640 0.6059
F ×2 at 0.2017 0.2389 0.6043
F ×2 at 0.2131 0.7477 0.0988
F ×2 at 0.3170 0.0036 0.8464
F ×2 at 0.3077 0.4966 0.8447
Volume 132.3 Å³ per formula unit, formation energy -2.157 eV/atom

---

EuSe
Space group Pm-3m (No. 221), 2 atoms in the conventional cell
Cell: a = 3.729 Å
Eu ×1 at 0.0000 0.0000 0.0000
Se ×1 at 0.5000 0.5000 0.5000
Volume 51.8 Å³ per formula unit, formation energy -2.106 eV/atom
Same arrangement of atoms: TlSb, KI, PdN, MgBi

---

HfSeS
Space group P3m1 (No. 156), 3 atoms in the conventional cell
Cell: a = 3.679 Å, c = 5.989 Å
Hf ×1 at 0.6667 0.3333 0.9882
Se ×1 at 0.0000 0.0000 0.2567
S ×1 at 0.3333 0.6667 0.7552
Volume 70.2 Å³ per formula unit, formation energy -1.655 eV/atom
Same arrangement of atoms: TiSeS, BiTeI

---

SrMg6YO8
Space group P4/mmm (No. 123), 16 atoms in the conventional cell
Cell: a = 4.554 Å, c = 9.063 Å
Sr ×1 at 0.0000 0.0000 0.5000
Y ×1 at 0.0000 0.0000 0.0000
Mg ×1 at 0.5000 0.5000 0.0000
Mg ×1 at 0.5000 0.5000 0.5000
Mg ×4 at 0.5000 0.0000 0.7436
O ×2 at 0.0000 0.0000 0.7604
O ×2 at 0.5000 0.5000 0.7455
O ×2 at 0.5000 0.0000 0.0000
O ×2 at 0.5000 0.0000 0.5000
Volume 188.0 Å³ per formula unit, formation energy -2.782 eV/atom
Same arrangement of atoms: Mg6CuVO8, Mg6ZnCuO8, Mg6CdCoO8, CaMg6BiO8

---

Cr2O3
Space group P1 (No. 1), 80 atoms in the conventional cell
Cell: a = 9.044 Å, b = 9.280 Å, c = 10.012 Å, α = 88.89 °, β = 84.05 °, γ = 89.64 °
Cr: neighbours 5 to 6 O at 1.68–2.55 Å, 0 to 1 Cr at 2.53–2.61 Å
O: neighbours 2 to 5 Cr at 1.68–2.55 Å
Volume 52.2 Å³ per formula unit, formation energy -1.996 eV/atom